Crystal structures (calculated, ±3 kJ/mol per atom)

Ca2SnS4
Space group Pnma (No. 62), 28 atoms in the conventional cell
Cell: a = 13.857 Å, b = 8.148 Å, c = 6.514 Å
Ca ×4 at 0.5000 0.0000 0.0000; neighbours 6 S at 2.80–2.86 Å
Ca ×4 at 0.2720 0.2500 0.4911; neighbours 6 S at 2.78–2.88 Å
Sn ×4 at 0.0932 0.2500 0.9153; neighbours 4 S at 2.35–2.40 Å
S ×4 at 0.9357 0.2500 0.7616; neighbours 1 Sn at 2.40 Å, 3 Ca at 2.78–2.80 Å
S ×4 at 0.0934 0.2500 0.2764; neighbours 1 Sn at 2.35 Å, 3 Ca at 2.82–2.84 Å
S ×8 at 0.1692 0.0222 0.7491; neighbours 1 Sn at 2.39 Å, 3 Ca at 2.84–2.88 Å
Volume 183.9 Å³ per formula unit, formation energy -1098 kJ/mol

Ca5Sn3S11
Space group P-1 (No. 2), 38 atoms in the conventional cell
Cell: a = 8.525 Å, b = 8.580 Å, c = 13.514 Å, α = 86.86 °, β = 83.13 °, γ = 76.83 °
Ca ×2 at 0.0104 0.9300 0.7597; neighbours 7 S at 2.84–3.13 Å
Ca ×2 at 0.4468 0.1356 0.7782; neighbours 7 S at 2.87–3.09 Å
Ca ×2 at 0.9479 0.5642 0.2665; neighbours 6 S at 2.73–2.90 Å
Ca ×2 at 0.2575 0.6962 0.0191; neighbours 7 S at 2.86–3.13 Å
Ca ×2 at 0.6844 0.3615 0.5360; neighbours 7 S at 2.74–3.33 Å
Sn ×2 at 0.5041 0.6104 0.7412; neighbours 4 S at 2.32–2.47 Å
Sn ×2 at 0.7925 0.8481 0.5340; neighbours 4 S at 2.34–2.43 Å
Sn ×2 at 0.7937 0.7724 0.9822; neighbours 4 S at 2.36–2.40 Å
S ×2 at 0.3726 0.4387 0.6641; neighbours 1 Sn at 2.39 Å, 4 Ca at 2.79–3.15 Å
S ×2 at 0.0331 0.6465 0.8836; neighbours 1 Sn at 2.37 Å, 3 Ca at 2.76–2.91 Å
S ×2 at 0.7144 0.0170 0.8927; neighbours 1 Sn at 2.37 Å, 3 Ca at 2.86–2.89 Å
S ×2 at 0.0327 0.6973 0.5964; neighbours 1 Sn at 2.38 Å, 3 Ca at 2.79–3.02 Å
S ×2 at 0.7334 0.0717 0.6364; neighbours 1 Sn at 2.35 Å, 3 Ca at 2.74–3.04 Å
S ×2 at 0.9090 0.8219 0.1277; neighbours 1 Sn at 2.40 Å, 4 Ca at 2.81–3.13 Å
S ×2 at 0.5762 0.7037 0.5688; neighbours 2 Sn at 2.43–2.47 Å, 2 Ca at 2.91–2.94 Å
S ×2 at 0.1853 0.1297 0.6402; neighbours 1 Sn at 2.34 Å, 3 Ca at 2.84–3.08 Å
S ×2 at 0.4008 0.3716 0.9487; neighbours 1 Sn at 2.36 Å, 3 Ca at 2.92–3.08 Å
S ×2 at 0.3580 0.8327 0.8287; neighbours 1 Sn at 2.32 Å, 3 Ca at 2.89–3.13 Å
S ×2 at 0.7365 0.4119 0.7713; neighbours 1 Sn at 2.36 Å, 3 Ca at 2.73–3.33 Å
Volume 477.6 Å³ per formula unit, formation energy -2687 kJ/mol

CaSnS3
Space group Cc (No. 9), 40 atoms in the conventional cell
Cell: a = 6.950 Å, b = 11.536 Å, c = 11.652 Å, β = 90.28 °
Ca ×4 at 0.0125 0.9904 0.4119; neighbours 6 S at 2.77–2.92 Å
Ca ×4 at 0.4630 0.1758 0.2378; neighbours 6 S at 2.74–3.02 Å
Sn ×4 at 0.4871 0.1820 0.8985; neighbours 6 S at 2.52–2.71 Å
Sn ×4 at 0.5061 0.8439 0.1164; neighbours 6 S at 2.45–2.60 Å
S ×4 at 0.3699 0.9652 0.5415; neighbours 2 Sn at 2.52–2.55 Å, 2 Ca at 2.88–2.92 Å
S ×4 at 0.3528 0.6701 0.5399; neighbours 2 Sn at 2.55–2.58 Å, 2 Ca at 2.79–3.01 Å
S ×4 at 0.3534 0.2763 0.4679; neighbours 2 Sn at 2.45–2.71 Å, 2 Ca at 2.79–3.02 Å
S ×4 at 0.5696 0.6684 0.2496; neighbours 2 Sn at 2.52–2.59 Å, 2 Ca at 2.74–2.82 Å
S ×4 at 0.6679 0.9644 0.2784; neighbours 2 Sn at 2.53–2.60 Å, 2 Ca at 2.86 Å
S ×4 at 0.2185 0.8575 0.2579; neighbours 2 Sn at 2.52–2.60 Å, 2 Ca at 2.76 Å
Volume 116.8 Å³ per formula unit, formation energy -560 kJ/mol

Ca3Sn5S13
Space group P1 (No. 1), 105 atoms in the conventional cell
Cell: a = 7.023 Å, b = 14.428 Å, c = 37.412 Å, α = 89.84 °, β = 87.12 °, γ = 89.32 °
Ca: neighbours 6 to 8 S at 2.70–3.61 Å
Sn: neighbours 4 to 6 S at 2.35–3.38 Å
S: neighbours 1 to 3 Sn at 2.35–3.38 Å, 0 to 4 Ca at 2.70–3.61 Å
Volume 757.2 Å³ per formula unit, formation energy -1851 kJ/mol